Relaxed crystal structures (computed, machine-learned potential, ±0.05 eV per atom)

### Cu2In
Space group P6_3/mmc (No. 194), 6 atoms in the conventional cell
Cell: a = 4.382 Å, c = 5.285 Å
In ×2 at 0.6667 0.3333 0.7500; neighbours 11 Cu at 2.53–2.85 Å
Cu ×2 at 0.0000 0.0000 0.0000; neighbours 8 Cu at 2.64–2.85 Å, 6 In at 2.85 Å
Cu ×2 at 0.6667 0.3333 0.2500; neighbours 5 In at 2.53–2.64 Å, 6 Cu at 2.85 Å
Volume 43.9 Å³ per formula unit, formation energy -0.11 eV per formula unit
Same arrangement of atoms: Ni2Ge, Mn2Sn, Mn2Sb, Co2Sn

### Cu9In4
Space group P-43m (No. 215), 52 atoms in the conventional cell
Cell: a = 9.064 Å
In ×12 at 0.6911 0.0346 0.6911; neighbours 11 Cu at 2.57–2.93 Å, 4 In at 3.52 Å
In ×4 at 0.3678 0.6322 0.3678; neighbours 10 Cu at 2.65–3.09 Å, 3 In at 3.39 Å
Cu ×12 at 0.1748 0.4729 0.8252; neighbours 8 Cu at 2.49–3.21 Å, 5 In at 2.65–2.70 Å
Cu ×6 at 0.8568 0.5000 0.5000; neighbours 7 Cu at 2.60–2.97 Å, 6 In at 2.64–2.93 Å
Cu ×6 at 0.0000 0.0000 0.3523; neighbours 9 Cu at 2.49–2.74 Å, 4 In at 2.84 Å
Cu ×4 at 0.8289 0.8289 0.8289; neighbours 4 In at 2.57–3.09 Å, 9 Cu at 2.62–2.74 Å
Cu ×4 at 0.9014 0.9014 0.0986; neighbours 9 Cu at 2.53–2.62 Å, 3 In at 2.76 Å
Cu ×4 at 0.3338 0.6662 0.6662; neighbours 6 Cu at 2.69–2.74 Å, 6 In at 2.73 Å
Volume 186.2 Å³ per formula unit, formation energy -1.25 eV per formula unit

### K2CuIn3Se6
Space group C2/c (No. 15), 96 atoms in the conventional cell
Cell: a = 11.415 Å, b = 11.417 Å, c = 21.171 Å, β = 97.72 °
K ×8 at 0.4209 0.1831 0.4161; neighbours 8 Se at 3.27–4.15 Å
K ×8 at 0.1616 0.9422 0.4164; neighbours 8 Se at 3.27–4.16 Å
In ×8 at 0.7836 0.0629 0.3859; neighbours 4 Se at 2.57 Å
In ×8 at 0.4658 0.8122 0.1147; neighbours 4 Se at 2.57 Å
In ×4 at 0.5000 0.0620 0.2500; neighbours 4 Se at 2.57 Å
In ×4 at 0.5000 0.5627 0.2500; neighbours 4 Se at 2.57 Å
Cu ×8 at 0.7492 0.8126 0.2499; neighbours 4 Se at 2.44–2.47 Å
Se ×8 at 0.8982 0.0769 0.8215; neighbours 1 Cu at 2.47 Å, 2 In at 2.57 Å, 2 K at 3.38 Å
Se ×8 at 0.6369 0.7976 0.8214; neighbours 1 Cu at 2.47 Å, 2 In at 2.57 Å, 2 K at 3.39 Å
Se ×8 at 0.3422 0.3182 0.6795; neighbours 1 Cu at 2.44 Å, 2 In at 2.57 Å, 2 K at 3.39–3.40 Å
Se ×8 at 0.4244 0.3085 0.9612; neighbours 2 In at 2.57 Å, 4 K at 3.27–4.16 Å
Se ×8 at 0.6221 0.0573 0.6793; neighbours 1 Cu at 2.44 Å, 2 In at 2.57 Å, 2 K at 3.40 Å
Se ×8 at 0.6816 0.0669 0.9612; neighbours 2 In at 2.57 Å, 4 K at 3.27–4.15 Å
Volume 341.8 Å³ per formula unit, formation energy -11.02 eV per formula unit

* * *

Relaxed crystal structures (±1.2 kcal/mol per atom)

La2Cu2In
Space group P4/mbm (No. 127), 10 atoms in the conventional cell
Cell: a = 7.773 Å, c = 3.955 Å
La ×4 at 0.1782 0.6782 0.5000; neighbours 6 Cu at 3.00–3.07 Å, 4 In at 3.48 Å, 7 La at 3.92–4.04 Å
In ×2 at 0.5000 0.5000 0.0000; neighbours 4 Cu at 3.11 Å, 8 La at 3.48 Å
Cu ×4 at 0.8828 0.6172 0.0000; neighbours 1 Cu at 2.58 Å, 6 La at 3.00–3.07 Å, 2 In at 3.11 Å
Volume 119.5 Å³ per formula unit, formation energy -42 kcal/mol

La2Cu9In3
Space group Pnnm (No. 58), 56 atoms in the conventional cell
Cell: a = 10.762 Å, b = 16.985 Å, c = 5.133 Å
La ×4 at 0.8894 0.7447 0.0000; neighbours 12 Cu at 2.98–3.43 Å, 7 In at 3.32–3.52 Å, 4 La at 5.03–5.13 Å
La ×2 at 0.5000 0.5000 0.0000; neighbours 18 Cu at 2.91–3.32 Å, 2 In at 3.41 Å, 2 La at 5.13 Å
La ×2 at 0.5000 0.0000 0.0000; neighbours 12 Cu at 3.02–3.40 Å, 6 In at 3.39–3.44 Å, 6 La at 5.03–5.13 Å
In ×4 at 0.8048 0.5547 0.0000; neighbours 10 Cu at 2.67–3.04 Å, 4 La at 3.35–3.44 Å
In ×4 at 0.5775 0.8067 0.0000; neighbours 8 Cu at 2.66–3.13 Å, 2 In at 2.93 Å, 4 La at 3.38–3.52 Å
In ×4 at 0.7971 0.2819 0.0000; neighbours 7 Cu at 2.63–2.76 Å, 2 In at 2.93 Å, 3 La at 3.32–3.40 Å
Cu ×8 at 0.6327 0.6544 0.7551; neighbours 6 Cu at 2.50–2.62 Å, 3 In at 2.64–2.94 Å, 3 La at 3.24–3.40 Å
Cu ×4 at 0.6592 0.1473 0.0000; neighbours 3 Cu at 2.53–2.60 Å, 4 In at 2.66–3.04 Å, 3 La at 3.03–3.10 Å
Cu ×4 at 0.9528 0.4109 0.0000; neighbours 3 Cu at 2.59–3.19 Å, 5 In at 2.67–3.13 Å, 3 La at 3.02–3.14 Å
Cu ×8 at 0.7555 0.9124 0.7534; neighbours 6 Cu at 2.50–2.67 Å, 3 In at 2.63–2.92 Å, 3 La at 3.29–3.43 Å
Cu ×4 at 0.5673 0.3338 0.0000; neighbours 6 Cu at 2.50–2.92 Å, 2 In at 2.63–2.85 Å, 3 La at 2.91–3.02 Å
Cu ×4 at 0.8113 0.0340 0.0000; neighbours 7 Cu at 2.50–2.62 Å, 2 In at 2.88 Å, 3 La at 3.32–3.40 Å
Cu ×4 at 0.9592 0.9146 0.0000; neighbours 9 Cu at 2.53–3.03 Å, 3 La at 2.98 Å
Volume 234.6 Å³ per formula unit, formation energy -89 kcal/mol

CuLa2InS5
Space group Pnma (No. 62), 36 atoms in the conventional cell
Cell: a = 11.457 Å, b = 3.947 Å, c = 16.788 Å
La ×4 at 0.6361 0.2500 0.9080; neighbours 8 S at 2.90–3.25 Å
La ×4 at 0.9803 0.2500 0.8207; neighbours 8 S at 2.91–3.15 Å
In ×4 at 0.6953 0.2500 0.1403; neighbours 6 S at 2.55–2.77 Å
Cu ×4 at 0.0905 0.2500 0.9972; neighbours 4 S at 2.27–2.56 Å
S ×4 at 0.1824 0.2500 0.1168; neighbours 1 Cu at 2.27 Å, 4 La at 2.90 Å
S ×4 at 0.8980 0.2500 0.0749; neighbours 3 Cu at 2.32–2.56 Å, 1 In at 2.57 Å, 2 La at 2.98 Å
S ×4 at 0.3860 0.2500 0.9610; neighbours 2 In at 2.77 Å, 3 La at 2.96–3.00 Å
S ×4 at 0.9869 0.2500 0.3066; neighbours 1 In at 2.55 Å, 4 La at 2.93–2.96 Å
S ×4 at 0.2406 0.2500 0.7716; neighbours 2 In at 2.57 Å, 3 La at 3.09–3.25 Å
Volume 189.8 Å³ per formula unit, formation energy -353 kcal/mol

LiCuIn2
Space group Cm (No. 8), 8 atoms in the conventional cell
Cell: a = 9.343 Å, b = 3.520 Å, c = 4.527 Å, β = 106.21 °
Li ×2 at 0.0104 0.0000 0.9981; neighbours 7 In at 2.73–2.98 Å, 3 Cu at 2.80–3.03 Å
In ×2 at 0.7573 0.5000 0.7862; neighbours 3 Li at 2.73–2.89 Å, 4 Cu at 2.80–2.94 Å, 6 In at 2.94–3.52 Å
In ×2 at 0.9876 0.5000 0.4563; neighbours 4 Li at 2.77–2.98 Å, 3 Cu at 2.79–2.81 Å, 6 In at 2.94–3.52 Å
Cu ×2 at 0.7448 0.0000 0.2593; neighbours 7 In at 2.79–2.94 Å, 3 Li at 2.80–3.03 Å
Volume 71.5 Å³ per formula unit, formation energy -9 kcal/mol

MnCu2In
Space group Fm-3m (No. 225), 16 atoms in the conventional cell
Cell: a = 6.167 Å
Mn ×4 at 0.5000 0.0000 0.0000; neighbours 8 Cu at 2.67 Å, 6 In at 3.08 Å
In ×4 at 0.5000 0.0000 0.5000; neighbours 8 Cu at 2.67 Å, 6 Mn at 3.08 Å
Cu ×8 at 0.2500 0.2500 0.7500; neighbours 4 In at 2.67 Å, 4 Mn at 2.67 Å, 6 Cu at 3.08 Å
Volume 58.6 Å³ per formula unit, formation energy -7 kcal/mol

MnCu4In
Space group P6_3mc (No. 186), 12 atoms in the conventional cell
Cell: a = 4.936 Å, c = 7.891 Å
Mn ×2 at 0.6667 0.3333 0.5643; neighbours 12 Cu at 2.85–2.89 Å, 4 In at 2.95–3.02 Å
In ×2 at 0.6667 0.3333 0.9387; neighbours 12 Cu at 2.83–2.89 Å, 4 Mn at 2.95–3.02 Å
Cu ×6 at 0.1696 0.3392 0.7503; neighbours 6 Cu at 2.43–2.51 Å, 3 In at 2.83–2.88 Å, 3 Mn at 2.85–2.87 Å
Cu ×2 at 0.0000 0.0000 0.5000; neighbours 6 Cu at 2.45 Å, 3 In at 2.89 Å, 3 Mn at 2.89 Å
Volume 83.3 Å³ per formula unit, formation energy -8 kcal/mol

CuMnInS4
Space group Pm (No. 6), 7 atoms in the conventional cell
Cell: a = 6.149 Å, b = 3.770 Å, c = 6.572 Å, β = 91.84 °
Mn ×1 at 0.0093 0.5000 0.8316; neighbours 4 S at 2.20–2.34 Å
In ×1 at 0.4900 0.5000 0.1711; neighbours 4 S at 2.43–2.49 Å
Cu ×1 at 0.4931 0.0000 0.6585; neighbours 4 S at 2.22–2.30 Å
S ×1 at 0.1328 0.0000 0.6755; neighbours 1 Cu at 2.22 Å, 2 Mn at 2.29 Å
S ×1 at 0.0917 0.5000 0.1602; neighbours 1 Mn at 2.20 Å, 1 In at 2.45 Å
S ×1 at 0.6279 0.5000 0.8187; neighbours 2 Cu at 2.30 Å, 1 Mn at 2.34 Å, 1 In at 2.49 Å
S ×1 at 0.6552 0.0000 0.3512; neighbours 1 Cu at 2.28 Å, 2 In at 2.43 Å
Volume 152.3 Å³ per formula unit, formation energy -74 kcal/mol

MnCuInTe3
Space group Cm (No. 8), 12 atoms in the conventional cell
Cell: a = 14.615 Å, b = 4.416 Å, c = 6.213 Å, β = 115.13 °
Mn ×2 at 0.3375 0.0000 0.3366; neighbours 4 Te at 2.71–2.76 Å
In ×2 at 0.1634 0.5000 0.6508; neighbours 4 Te at 2.74–2.81 Å
Cu ×2 at 0.4993 0.5000 0.0127; neighbours 4 Te at 2.57–2.61 Å
Te ×2 at 0.4971 0.0000 0.2216; neighbours 2 Cu at 2.57 Å, 1 Mn at 2.71 Å, 1 In at 2.74 Å
Te ×2 at 0.3431 0.5000 0.6015; neighbours 1 Cu at 2.60 Å, 2 Mn at 2.73 Å, 1 In at 2.77 Å
Te ×2 at 0.1596 0.0000 0.9267; neighbours 1 Cu at 2.61 Å, 1 Mn at 2.76 Å, 2 In at 2.81 Å
Volume 181.5 Å³ per formula unit, formation energy -59 kcal/mol